Polymorphs of CuCrZrS4 (calculated, machine-learned potential, ±1.1 kcal/mol)

A) P2_1/c, 136.8 Å³ per formula unit, relative energy 34.6 kcal/mol
   Zr: 8 S at 2.63–2.88 Å
   Cr: 5 S at 2.28–2.39 Å
   Cu: 4 S at 2.21–2.39 Å
   S: 1 to 2 Cr at 2.28–2.39 Å, 1 Cu at 2.21–2.39 Å, 2 Zr at 2.63–2.88 Å
B) P1, 130.3 Å³ per formula unit, relative energy 39.1 kcal/mol
   Zr: 6 to 7 S at 2.37–2.96 Å
   Cr: 5 to 6 S at 2.28–2.62 Å
   Cu: 3 to 4 S at 2.22–2.42 Å
   S: 0 to 2 Cu at 2.22–2.42 Å, 0 to 2 Cr at 2.28–2.62 Å, 1 to 2 Zr at 2.37–2.96 Å
C) P1, 130.0 Å³ per formula unit, relative energy 27.5 kcal/mol
   Zr: 7 S at 2.37–2.78 Å
   Cr: 6 S at 2.39–2.52 Å
   Cu: 3 to 5 S at 2.15–2.82 Å
   S: 0 to 2 Cr at 2.39–2.52 Å, 0 to 2 Cu at 2.15–2.82 Å, 1 to 2 Zr at 2.37–2.78 Å
D) P2/m, 126.8 Å³ per formula unit, relative energy 10.7 kcal/mol
   Zr: 6 S at 2.53 Å
   Cr: 6 S at 2.45 Å
   Cu: 6 S at 2.41–2.54 Å
   S: 1 to 2 Cu at 2.41–2.54 Å, 1 to 2 Cr at 2.45 Å, 1 to 2 Zr at 2.53 Å
E) P2, 128.5 Å³ per formula unit, relative energy 10.1 kcal/mol
   Zr: 6 S at 2.49–2.61 Å
   Cr: 6 S at 2.42–2.45 Å
   Cu: 4 S at 2.35–2.41 Å
   S: 1 Cu at 2.35–2.41 Å, 1 to 2 Cr at 2.42–2.45 Å, 1 to 2 Zr at 2.49–2.61 Å
F) Imma, 130.5 Å³ per formula unit, relative energy 0.0 kcal/mol
   Zr: 6 S at 2.54 Å
   Cr: 6 S at 2.43 Å
   Cu: 4 S at 2.29 Å
   S: 1 Cu at 2.29 Å, 1 to 2 Cr at 2.43 Å, 1 to 2 Zr at 2.54 Å